## Isostructural J5CoSb2, J = Pr, Tb, Dy, Ho and Er, Pnma (No. 62) (computed, machine-learned potential, ±5 kJ/mol per atom)

{"compound": "Pr5CoSb2", "a (Å)": "12.374", "b (Å)": "9.034", "c (Å)": "8.036", "J–Co distance (Å)": "2.76", "formation energy from the elements (kJ/mol)": "-647"}
{"compound": "Tb5CoSb2", "a (Å)": "11.980", "b (Å)": "8.812", "c (Å)": "7.826", "J–Co distance (Å)": "2.68", "formation energy from the elements (kJ/mol)": "-642"}
{"compound": "Dy5CoSb2", "a (Å)": "11.917", "b (Å)": "8.775", "c (Å)": "7.785", "J–Co distance (Å)": "2.66", "formation energy from the elements (kJ/mol)": "-643"}
{"compound": "Ho5CoSb2", "a (Å)": "11.893", "b (Å)": "8.732", "c (Å)": "7.750", "J–Co distance (Å)": "2.66", "formation energy from the elements (kJ/mol)": "-637"}
{"compound": "Er5CoSb2", "a (Å)": "11.866", "b (Å)": "8.691", "c (Å)": "7.722", "J–Co distance (Å)": "2.66", "formation energy from the elements (kJ/mol)": "-632"}


## Isostructural A5Ir3, A = Sm, Tb, Dy, Ho, Er and Tm, P4/ncc (No. 130) (±0.05 eV per atom)

{"compound": "Sm5Ir3", "a (Å)": "11.002", "c (Å)": "6.326", "volume per formula unit (Å³)": "191.4", "energy of formation (eV per formula unit)": "-5.41"}
{"compound": "Tb5Ir3", "a (Å)": "10.881", "c (Å)": "6.264", "volume per formula unit (Å³)": "185.4", "energy of formation (eV per formula unit)": "-5.81"}
{"compound": "Dy5Ir3", "a (Å)": "10.820", "c (Å)": "6.224", "volume per formula unit (Å³)": "182.2", "energy of formation (eV per formula unit)": "-6.11"}
{"compound": "Ho5Ir3", "a (Å)": "10.777", "c (Å)": "6.207", "volume per formula unit (Å³)": "180.2", "energy of formation (eV per formula unit)": "-6.29"}
{"compound": "Er5Ir3", "a (Å)": "10.735", "c (Å)": "6.199", "volume per formula unit (Å³)": "178.6", "energy of formation (eV per formula unit)": "-6.40"}
{"compound": "Tm5Ir3", "a (Å)": "10.698", "c (Å)": "6.170", "volume per formula unit (Å³)": "176.5", "energy of formation (eV per formula unit)": "-6.45"}


## Isostructural G5Ir4Ge10, G = Tb, Dy, Ho, Er, Tm and Lu, P4/mbm (No. 127) (±0.05 eV/atom)

| compound | a (Å) | c (Å) | volume per formula unit (Å³) | G–Ge distance (Å) | formation energy (eV/atom) |
| --- | --- | --- | --- | --- | --- |
| Tb5Ir4Ge10 | 12.872 | 4.316 | 357.6 | 2.91 | -0.847 |
| Dy5Ir4Ge10 | 12.855 | 4.302 | 355.4 | 2.90 | -0.850 |
| Ho5Ir4Ge10 | 12.835 | 4.288 | 353.3 | 2.89 | -0.848 |
| Er5Ir4Ge10 | 12.817 | 4.275 | 351.2 | 2.88 | -0.841 |
| Tm5Ir4Ge10 | 12.801 | 4.266 | 349.5 | 2.87 | -0.825 |
| Lu5Ir4Ge10 | 12.764 | 4.243 | 345.6 | 2.86 | -0.785 |


## Isostructural L5Ni2Bi, L = Tb, Dy, Ho, Er, Tm and Lu, I4/mcm (No. 140)

{"compound": "Tb5Ni2Bi", "a (Å)": "7.687", "c (Å)": "13.319", "L–Ni distance (Å)": "2.86", "formation energy from the elements (eV/atom)": "-0.523"}
{"compound": "Dy5Ni2Bi", "a (Å)": "7.655", "c (Å)": "13.231", "L–Ni distance (Å)": "2.84", "formation energy from the elements (eV/atom)": "-0.533"}
{"compound": "Ho5Ni2Bi", "a (Å)": "7.645", "c (Å)": "13.105", "L–Ni distance (Å)": "2.83", "formation energy from the elements (eV/atom)": "-0.534"}
{"compound": "Er5Ni2Bi", "a (Å)": "7.615", "c (Å)": "13.081", "L–Ni distance (Å)": "2.82", "formation energy from the elements (eV/atom)": "-0.531"}
{"compound": "Tm5Ni2Bi", "a (Å)": "7.574", "c (Å)": "13.113", "L–Ni distance (Å)": "2.82", "formation energy from the elements (eV/atom)": "-0.528"}
{"compound": "Lu5Ni2Bi", "a (Å)": "7.511", "c (Å)": "12.979", "L–Ni distance (Å)": "2.80", "formation energy from the elements (eV/atom)": "-0.513"}